Fe3P4O15 polymorphs (calculated, machine-learned potential, ±3 kcal/mol)

1) Pnc2, 295.9 Å³ per formula unit, energy above the lowest 0.0 kcal/mol; a = 6.325 Å, b = 10.777 Å, c = 17.367 Å
   Fe: 6 O at 1.81–2.19 Å
   P: 4 O at 1.49–1.61 Å
   O: 1 to 2 P at 1.49–1.61 Å, 0 to 2 Fe at 1.81–2.19 Å
2) Pna2_1, 294.8 Å³ per formula unit, energy above the lowest 17.2 kcal/mol; a = 18.080 Å, b = 10.381 Å, c = 6.283 Å
   Fe: 5 to 6 O at 1.88–2.24 Å
   P: 4 O at 1.50–1.59 Å
   O: 1 to 2 P at 1.50–1.59 Å, 0 to 2 Fe at 1.88–2.24 Å